# Relaxed crystal structures (calculated, from a machine-learned potential, ±0.03 eV per atom)

### CsNb6I11
Space group P6_322 (No. 182), 36 atoms in the conventional cell
Cell: a = 10.884 Å, c = 11.862 Å
Cs ×2 at 0.0000 0.0000 0.7500; neighbours 12 I at 4.06–4.22 Å
Nb ×12 at 0.6768 0.1928 0.8514; neighbours 3 Nb at 2.75–2.79 Å, 5 I at 2.84–2.97 Å
I ×12 at 0.6314 0.6507 0.1597; neighbours 3 Nb at 2.87–2.92 Å, 1 Cs at 4.06 Å
I ×6 at 0.0000 0.7237 0.0000; neighbours 2 Nb at 2.97 Å, 2 Cs at 4.22 Å
I ×4 at 0.6667 0.3333 0.4504; neighbours 3 Nb at 2.84 Å
Volume 608.4 Å³ per formula unit, formation energy -12.27 eV per formula unit

---

### CsIO4
Space group Pnma (No. 62), 24 atoms in the conventional cell
Cell: a = 5.743 Å, b = 5.988 Å, c = 14.269 Å
Cs ×4 at 0.4764 0.7500 0.6296; neighbours 12 O at 3.05–3.94 Å
I ×4 at 0.4569 0.2500 0.8833; neighbours 4 O at 1.77 Å
O ×8 at 0.5159 0.0086 0.8159; neighbours 1 I at 1.77 Å, 3 Cs at 3.08–3.55 Å
O ×4 at 0.8410 0.7500 0.0840; neighbours 1 I at 1.77 Å, 3 Cs at 3.14–3.24 Å
O ×4 at 0.8661 0.7500 0.4848; neighbours 1 I at 1.77 Å, 3 Cs at 3.05–3.94 Å
Volume 122.7 Å³ per formula unit, formation energy -4.86 eV per formula unit

---

### Cs2I4O11
Space group P2_1 (No. 4), 34 atoms in the conventional cell
Cell: a = 7.236 Å, b = 13.637 Å, c = 7.252 Å, β = 118.77 °
Cs ×2 at 0.3275 0.9860 0.6596; neighbours 12 O at 3.11–4.06 Å
Cs ×2 at 0.6731 0.8570 0.3410; neighbours 9 O at 3.16–3.30 Å
I ×2 at 0.6476 0.6805 0.8543; neighbours 4 O at 1.78–2.31 Å
I ×2 at 0.1492 0.6799 0.8124; neighbours 4 O at 1.78–2.10 Å
I ×2 at 0.1878 0.6810 0.3129; neighbours 4 O at 1.79–2.35 Å
I ×2 at 0.0035 0.9292 0.0018; neighbours 3 O at 1.81 Å
O ×2 at 0.6775 0.6726 0.6232; neighbours 1 I at 1.79 Å, 2 Cs at 3.23–3.26 Å
O ×2 at 0.3918 0.6715 0.0586; neighbours 1 I at 1.81 Å, 2 Cs at 3.27 Å
O ×2 at 0.9555 0.6730 0.3416; neighbours 1 I at 1.79 Å, 2 Cs at 3.23–3.27 Å
O ×2 at 0.6358 0.8100 0.8834; neighbours 1 I at 1.78 Å, 2 Cs at 3.14–3.26 Å
O ×2 at 0.1239 0.8087 0.7645; neighbours 1 I at 1.78 Å, 2 Cs at 3.11–3.30 Å
O ×2 at 0.2428 0.8095 0.3472; neighbours 1 I at 1.79 Å, 2 Cs at 3.16–3.20 Å
O ×2 at 0.3435 0.6570 0.6779; neighbours 3 I at 1.97–2.35 Å
O ×2 at 0.0106 0.6891 0.0080; neighbours 3 I at 1.95–2.31 Å
O ×2 at 0.2565 0.9878 0.0894; neighbours 1 I at 1.81 Å, 3 Cs at 3.21–3.91 Å
O ×2 at 0.9126 0.9893 0.1662; neighbours 1 I at 1.81 Å, 3 Cs at 3.16–4.06 Å
O ×2 at 0.8457 0.9921 0.7539; neighbours 1 I at 1.81 Å, 3 Cs at 3.21–3.86 Å
Volume 313.7 Å³ per formula unit, formation energy -12.87 eV per formula unit

---

### Cs3IO
Space group P6_3/mmc (No. 194), 10 atoms in the conventional cell
Cell: a = 7.935 Å, c = 7.063 Å
Cs ×6 at 0.3153 0.1577 0.7500; neighbours 2 O at 2.80 Å, 4 I at 3.97–4.28 Å
I ×2 at 0.6667 0.3333 0.2500; neighbours 12 Cs at 3.97–4.28 Å
O ×2 at 0.0000 0.0000 0.5000; neighbours 6 Cs at 2.80 Å
Volume 192.6 Å³ per formula unit, formation energy -7.46 eV per formula unit

---

### Cs2Pr10Os2I17
Space group C2/m (No. 12), 62 atoms in the conventional cell
Cell: a = 13.584 Å, b = 18.351 Å, c = 9.905 Å, β = 96.09 °
Cs ×4 at 0.5000 0.1743 0.0000; neighbours 12 I at 4.06–4.39 Å
Pr ×8 at 0.3585 0.3527 0.5715; neighbours 5 I at 3.18–3.34 Å
Pr ×4 at 0.6673 0.0000 0.4429; neighbours 5 I at 3.16–3.34 Å
Pr ×4 at 0.9311 0.0000 0.3040; neighbours 4 I at 3.23–3.36 Å
Pr ×4 at 0.7912 0.0000 0.8223; neighbours 5 I at 3.15–3.35 Å
Os ×4 at 0.8617 0.0000 0.5686
I ×8 at 0.7831 0.8297 0.8618; neighbours 2 Pr at 3.15–3.18 Å, 2 Cs at 4.22 Å
I ×8 at 0.3614 0.1705 0.5792; neighbours 3 Pr at 3.16–3.34 Å, 1 Cs at 4.39 Å
I ×4 at 0.5609 0.0000 0.7199; neighbours 3 Pr at 3.19–3.34 Å, 2 Cs at 4.37 Å
I ×8 at 0.5754 0.6752 0.7284; neighbours 3 Pr at 3.22 Å, 1 Cs at 4.06 Å
I ×4 at 0.2942 0.0000 0.8728; neighbours 3 Pr at 3.22–3.36 Å, 2 Cs at 4.35 Å
I ×2 at 0.5000 0.5000 0.0000; neighbours 4 Pr at 3.18–3.25 Å
Volume 1227.6 Å³ per formula unit, formation energy -43.76 eV per formula unit

---

### Cs4Pr6OsI13
Space group C2/m (No. 12), 48 atoms in the conventional cell
Cell: a = 14.198 Å, b = 13.607 Å, c = 12.272 Å, β = 119.78 °
Cs ×4 at 0.0000 0.7128 0.0000; neighbours 9 I at 3.85–4.19 Å
Cs ×4 at 0.8244 0.5000 0.2120; neighbours 10 I at 3.92–4.64 Å
Pr ×4 at 0.4893 0.5000 0.2692; neighbours 5 I at 3.17–3.38 Å
Pr ×8 at 0.3405 0.6438 0.4149; neighbours 5 I at 3.20–3.34 Å
Os ×2 at 0.0000 0.0000 0.5000
I ×8 at 0.1666 0.8317 0.3260; neighbours 3 Pr at 3.21–3.34 Å, 2 Cs at 3.85–3.92 Å
I ×4 at 0.1263 0.5000 0.2750; neighbours 2 Pr at 3.29 Å, 3 Cs at 3.96–4.12 Å
I ×4 at 0.0000 0.3296 0.5000; neighbours 2 Pr at 3.20 Å, 2 Cs at 3.92 Å
I ×2 at 0.0000 0.0000 0.0000; neighbours 2 Pr at 3.38 Å, 4 Cs at 3.91–4.01 Å
I ×8 at 0.3092 0.6645 0.1381; neighbours 2 Pr at 3.17–3.21 Å, 4 Cs at 3.90–4.64 Å
Volume 1028.9 Å³ per formula unit, formation energy -36.40 eV per formula unit